Crystal structures (calculated, ±1.2 kcal/mol per atom)

Tb2CuAg
Space group P4/mmm (No. 123), 4 atoms in the conventional cell
Cell: a = 3.519 Å, c = 7.138 Å
Tb ×2 at 0.5000 0.5000 0.2634
Cu ×1 at 0.0000 0.0000 0.5000
Ag ×1 at 0.0000 0.0000 0.0000
Volume 88.4 Å³ per formula unit, formation energy -22 kcal/mol

Cs2LiSmCl6
Space group Fm-3m (No. 225), 40 atoms in the conventional cell
Cell: a = 10.441 Å
Cs ×8 at 0.2500 0.7500 0.7500
Li ×4 at 0.0000 0.5000 0.5000
Sm ×4 at 0.0000 0.5000 0.0000
Cl ×24 at 0.7554 0.5000 0.5000
Volume 284.6 Å³ per formula unit, formation energy -570 kcal/mol

NaSrTbBiO6
Space group Pnnn (No. 48), 40 atoms in the conventional cell, origin choice 2
Cell: a = 8.149 Å, b = 8.229 Å, c = 8.245 Å
Na ×2 at 0.7500 0.7500 0.7500
Na ×2 at 0.2500 0.7500 0.2500
Sr ×2 at 0.2500 0.2500 0.7500
Sr ×2 at 0.7500 0.2500 0.2500
Tb ×4 at 0.5000 0.5000 0.5000
Bi ×4 at 0.0000 0.0000 0.0000
O ×8 at 0.4493 0.4919 0.7535
O ×8 at 0.5543 0.7536 0.5177
O ×8 at 0.7540 0.4424 0.5305
Volume 138.2 Å³ per formula unit, formation energy -533 kcal/mol

NaH2BSi2O7
Space group P2_1 (No. 4), 26 atoms in the conventional cell
Cell: a = 5.198 Å, b = 7.016 Å, c = 9.801 Å, β = 100.49 °
Na ×2 at 0.9803 0.4595 0.4888
Si ×2 at 0.8132 0.0888 0.1141
Si ×2 at 0.7501 0.5166 0.0600
B ×2 at 0.7818 0.7901 0.2793
H ×2 at 0.2100 0.6846 0.3341
H ×2 at 0.5356 0.2084 0.5657
O ×2 at 0.8101 0.3159 0.1401
O ×2 at 0.0803 0.0317 0.0620
O ×2 at 0.8381 0.6879 0.1654
O ×2 at 0.8032 0.9886 0.2617
O ×2 at 0.4403 0.5285 0.9993
O ×2 at 0.2729 0.7004 0.4321
O ×2 at 0.2552 0.2148 0.6043
Volume 175.7 Å³ per formula unit, formation energy -734 kcal/mol